Crystal structures (calculated, ±0.03 eV/atom)

BaSrDyBiO6
Space group P222 (No. 16), 40 atoms in the conventional cell
Cell: a = 8.440 Å, b = 8.487 Å, c = 8.491 Å
Ba ×1 at 0.5000 0.5000 0.5000; neighbours 12 O at 2.89–3.15 Å
Ba ×1 at 0.0000 0.0000 0.0000; neighbours 12 O at 2.88–3.09 Å
Ba ×1 at 0.5000 0.0000 0.5000; neighbours 12 O at 2.74–3.45 Å
Ba ×1 at 0.0000 0.5000 0.5000; neighbours 12 O at 2.71–3.25 Å
Sr ×1 at 0.0000 0.5000 0.0000; neighbours 8 O at 2.62–2.87 Å
Sr ×1 at 0.0000 0.0000 0.5000; neighbours 8 O at 2.53–3.12 Å
Sr ×1 at 0.5000 0.0000 0.0000; neighbours 12 O at 2.59–3.37 Å
Sr ×1 at 0.5000 0.5000 0.0000; neighbours 12 O at 2.55–3.28 Å
Dy ×4 at 0.7507 0.7502 0.7521; neighbours 6 O at 2.20–2.24 Å
Bi ×4 at 0.2489 0.2500 0.2469; neighbours 6 O at 2.07–2.09 Å
O ×4 at 0.7857 0.4920 0.7383; neighbours 1 Bi at 2.08 Å, 1 Dy at 2.21 Å, 2 Ba at 2.71–3.15 Å, 2 Sr at 2.87–3.28 Å
O ×4 at 0.7185 0.7619 0.4907; neighbours 1 Bi at 2.09 Å, 1 Dy at 2.24 Å, 3 Ba at 2.74–3.25 Å, 1 Sr at 3.12 Å
O ×4 at 0.4909 0.7129 0.7874; neighbours 1 Bi at 2.09 Å, 1 Dy at 2.24 Å, 2 Sr at 2.55–3.03 Å, 2 Ba at 3.04–3.45 Å
O ×4 at 0.7102 0.0088 0.7776; neighbours 1 Bi at 2.09 Å, 1 Dy at 2.23 Å, 1 Sr at 2.59 Å, 2 Ba at 2.95–3.09 Å
O ×4 at 0.7932 0.7298 0.0074; neighbours 1 Bi at 2.07 Å, 1 Dy at 2.20 Å, 3 Sr at 2.62–3.37 Å, 1 Ba at 2.88 Å
O ×4 at 0.0088 0.7930 0.7149; neighbours 1 Bi at 2.08 Å, 1 Dy at 2.23 Å, 1 Sr at 2.53 Å, 2 Ba at 2.99–3.09 Å
Volume 152.1 Å³ per formula unit, formation energy -2.706 eV/atom

BaEuInBiO6
Space group F-43m (No. 216), 40 atoms in the conventional cell
Cell: a = 8.335 Å
Ba ×4 at 0.7500 0.2500 0.7500; neighbours 12 O at 2.95 Å
Eu ×4 at 0.2500 0.7500 0.2500; neighbours 12 O at 2.95 Å
In ×4 at 0.0000 0.0000 0.5000; neighbours 6 O at 2.11 Å
Bi ×4 at 0.0000 0.0000 0.0000; neighbours 6 O at 2.06 Å
O ×24 at 0.0000 0.0000 0.7533; neighbours 1 Bi at 2.06 Å, 1 In at 2.11 Å, 2 Eu at 2.95 Å, 2 Ba at 2.95 Å
Volume 144.8 Å³ per formula unit, formation energy -2.149 eV/atom